## Relaxed crystal structures (computed, machine-learned potential, ±3 kJ/mol per atom)

Li2Fe3SbO8
Space group R-3m (No. 166), 42 atoms in the conventional cell
Cell: a = 5.925 Å, c = 14.861 Å
Li ×6 at 0.0000 0.0000 0.1321; neighbours 4 O at 1.99 Å
Fe ×9 at 0.5000 0.5000 0.0000; neighbours 6 O at 1.98–2.05 Å
Sb ×3 at 0.3333 0.6667 0.1667; neighbours 6 O at 1.99 Å
O ×6 at 0.0000 0.0000 0.2662; neighbours 3 Fe at 1.98 Å, 1 Li at 1.99 Å
O ×18 at 0.6360 0.8180 0.0834; neighbours 1 Sb at 1.99 Å, 1 Li at 2.00 Å, 2 Fe at 2.05 Å
Volume 150.6 Å³ per formula unit, formation energy −2499 kJ/mol

CaEu2Ge4O12
Space group Cmme (No. 67), 76 atoms in the conventional cell
Cell: a = 14.225 Å, b = 14.283 Å, c = 5.093 Å
Ca ×4 at 0.5000 0.0000 0.5000; neighbours 6 O at 2.27–2.58 Å
Eu ×4 at 0.2500 0.2500 0.5000; neighbours 6 O at 2.24–2.50 Å
Eu ×4 at 0.2500 0.0000 0.5000; neighbours 8 O at 2.37–2.43 Å
Ge ×16 at 0.6126 0.3638 0.9959; neighbours 4 O at 1.71–1.81 Å
O ×16 at 0.3795 0.9428 0.2547; neighbours 1 Ge at 1.71 Å, 1 Ca at 2.27 Å, 1 Eu at 2.37 Å
O ×16 at 0.3083 0.3663 0.2524; neighbours 1 Ge at 1.72 Å, 2 Eu at 2.24–2.43 Å
O ×8 at 0.5000 0.3701 0.1488; neighbours 2 Ge at 1.78 Å, 1 Ca at 2.58 Å
O ×8 at 0.8759 0.2500 0.1569; neighbours 2 Ge at 1.81 Å, 1 Eu at 2.50 Å
Volume 258.7 Å³ per formula unit, formation energy −4795 kJ/mol

MgMn6O8F4
Space group P-1 (No. 2), 19 atoms in the conventional cell
Cell: a = 4.826 Å, b = 5.552 Å, c = 7.685 Å, α = 83.42 °, β = 86.21 °, γ = 89.72 °
Mg ×1 at 0.5000 0.0000 0.5000; neighbours 2 F at 1.95 Å, 4 O at 1.99–2.02 Å
Mn ×1 at 0.5000 0.5000 0.5000; neighbours 4 O at 1.96–1.98 Å, 2 F at 2.10 Å
Mn ×2 at 0.5285 0.8276 0.1428; neighbours 4 O at 1.82–2.34 Å, 2 F at 1.98–2.18 Å, 1 Mn at 2.77 Å
Mn ×2 at 0.9947 0.3311 0.1876; neighbours 4 O at 1.86–2.21 Å, 2 F at 1.91–2.22 Å
Mn ×1 at 0.0000 0.0000 0.5000; neighbours 4 O at 1.88–1.93 Å, 2 F at 2.12 Å
O ×2 at 0.7932 0.0666 0.3011; neighbours 3 Mn at 1.86–2.34 Å, 1 Mg at 2.02 Å
O ×2 at 0.7541 0.7326 0.5810; neighbours 3 Mn at 1.93–2.21 Å, 1 Mg at 1.99 Å
O ×2 at 0.7055 0.5457 0.2667; neighbours 3 Mn at 1.94–1.98 Å
O ×2 at 0.7057 0.8892 0.9263; neighbours 3 Mn at 1.82–2.10 Å
F ×2 at 0.8051 0.3949 0.9314; neighbours 3 Mn at 1.91–2.22 Å
F ×2 at 0.7053 0.2081 0.6345; neighbours 1 Mg at 1.95 Å, 3 Mn at 1.98–2.12 Å
Volume 204.1 Å³ per formula unit, formation energy −4039 kJ/mol

* * *

## Relaxed crystal structures (±1.2 kcal/mol per atom)

### MgHg8W8O28
Space group P-1 (No. 2), 45 atoms in the conventional cell
Cell: a = 7.245 Å, b = 7.284 Å, c = 14.414 Å, α = 75.56 °, β = 76.44 °, γ = 61.92 °
Mg ×1; neighbours 4 O at 1.97 Å
Hg ×2; neighbours 2 O at 2.11–2.59 Å, 1 Hg at 2.53 Å
Hg ×2; neighbours 2 O at 2.15–2.74 Å, 1 Hg at 2.53 Å
Hg ×2; neighbours 1 O at 2.12 Å, 1 Hg at 2.55 Å
Hg ×2; neighbours 1 O at 2.11 Å, 1 Hg at 2.55 Å
W ×2; neighbours 6 O at 1.72–2.20 Å
W ×2; neighbours 6 O at 1.78–2.07 Å
W ×2; neighbours 6 O at 1.78–2.10 Å
W ×2; neighbours 6 O at 1.72–2.25 Å
O ×2; neighbours 1 W at 1.72 Å, 1 Hg at 2.59 Å
O ×2; neighbours 2 W at 2.00–2.20 Å, 1 Hg at 2.11 Å
O ×2; neighbours 1 W at 1.78 Å, 1 Mg at 1.97 Å
O ×2; neighbours 2 W at 1.85–1.98 Å
O ×2; neighbours 2 W at 2.00–2.10 Å, 1 Hg at 2.15 Å
O ×2; neighbours 2 W at 1.99–2.07 Å, 1 Hg at 2.11 Å
O ×2; neighbours 1 W at 1.78 Å, 1 Mg at 1.97 Å
O ×2; neighbours 2 W at 1.91 Å
O ×2; neighbours 2 W at 2.01–2.25 Å, 1 Hg at 2.12 Å
O ×2; neighbours 2 W at 1.85–1.99 Å
O ×2; neighbours 2 W at 1.86–1.92 Å
O ×2; neighbours 2 W at 1.91 Å
O ×2; neighbours 2 W at 1.87–1.92 Å
O ×2; neighbours 1 W at 1.72 Å, 1 Hg at 2.74 Å
Volume 643.8 Å³ per formula unit, formation energy -1807 kcal/mol

### YFe5
Space group P6/mmm (No. 191), 6 atoms in the conventional cell
Cell: a = 5.076 Å, c = 3.944 Å
Y ×1; neighbours 18 Fe at 2.93–3.21 Å, 2 Y at 3.94 Å
Fe ×2; neighbours 9 Fe at 2.46–2.93 Å, 3 Y at 2.93 Å
Fe ×3; neighbours 8 Fe at 2.46–2.54 Å, 4 Y at 3.21 Å
Volume 88.0 Å³ per formula unit, formation energy -2 kcal/mol

### TbHC3O6
Space group Pnma (No. 62), 44 atoms in the conventional cell
Cell: a = 7.022 Å, b = 10.543 Å, c = 6.558 Å
Tb ×4; neighbours 9 O at 2.40–2.46 Å
H ×4; neighbours 1 C at 1.09 Å
C ×4; neighbours 1 H at 1.09 Å, 2 O at 1.24–1.27 Å
C ×8; neighbours 2 O at 1.24–1.27 Å, 1 C at 1.54 Å
O ×4; neighbours 1 C at 1.27 Å, 2 Tb at 2.41–2.46 Å
O ×4; neighbours 1 C at 1.24 Å, 1 Tb at 2.41 Å
O ×8; neighbours 1 C at 1.24 Å, 1 Tb at 2.40 Å
O ×8; neighbours 1 C at 1.27 Å, 2 Tb at 2.43–2.45 Å
Volume 121.4 Å³ per formula unit, formation energy -471 kcal/mol

### YFe10Si2
Space group Immm (No. 71), 26 atoms in the conventional cell
Cell: a = 4.748 Å, b = 8.315 Å, c = 8.374 Å
Y ×2; neighbours 16 Fe at 2.96–3.18 Å, 4 Si at 3.07 Å, 2 Y at 4.75 Å
Fe ×4; neighbours 11 Fe at 2.34–2.91 Å, 2 Si at 2.61 Å, 1 Y at 3.02 Å
Fe ×4; neighbours 11 Fe at 2.40–2.91 Å, 2 Si at 2.54 Å, 1 Y at 2.96 Å
Fe ×4; neighbours 9 Fe at 2.43–3.53 Å, 2 Si at 2.63 Å, 2 Y at 2.96 Å
Fe ×8; neighbours 8 Fe at 2.37–2.57 Å, 2 Si at 2.40 Å, 2 Y at 3.18 Å
Si ×4; neighbours 10 Fe at 2.40–2.63 Å, 2 Y at 3.07 Å
Volume 165.3 Å³ per formula unit, formation energy -58 kcal/mol

### Li3Co3SbO8
Space group P2/c (No. 13), 30 atoms in the conventional cell
Cell: a = 5.903 Å, b = 5.800 Å, c = 10.115 Å, β = 124.92 °
Li ×2; neighbours 6 O at 2.04–2.21 Å
Li ×2; neighbours 6 O at 2.06–2.21 Å
Li ×2; neighbours 6 O at 2.14–2.23 Å
Co ×2; neighbours 6 O at 1.94–1.96 Å
Co ×2; neighbours 6 O at 2.05–2.12 Å
Co ×2; neighbours 6 O at 1.94 Å
Sb ×2; neighbours 6 O at 1.96–1.99 Å
O ×4; neighbours 3 Co at 1.94–2.05 Å, 3 Li at 2.11–2.21 Å
O ×4; neighbours 1 Sb at 1.96 Å, 2 Co at 1.96–2.12 Å, 2 Li at 2.04–2.23 Å
O ×4; neighbours 2 Co at 1.95–1.96 Å, 1 Sb at 1.99 Å, 2 Li at 2.14–2.21 Å
O ×4; neighbours 2 Co at 1.94–2.10 Å, 1 Sb at 1.96 Å, 2 Li at 2.06–2.21 Å
Volume 142.0 Å³ per formula unit, formation energy -578 kcal/mol

### BaNiYb2O5
Space group Immm (No. 71), 18 atoms in the conventional cell
Cell: a = 3.740 Å, b = 5.668 Å, c = 11.128 Å
Ba ×2; neighbours 10 O at 2.83–2.91 Å
Yb ×4; neighbours 7 O at 2.20–2.38 Å
Ni ×2; neighbours 6 O at 1.87–2.16 Å
O ×2; neighbours 2 Ni at 1.87 Å, 2 Yb at 2.26 Å, 2 Ba at 2.83 Å
O ×8; neighbours 1 Ni at 2.16 Å, 3 Yb at 2.20–2.38 Å, 2 Ba at 2.91 Å
Volume 117.9 Å³ per formula unit, formation energy -620 kcal/mol

### Co2As
Space group P-62m (No. 189), 9 atoms in the conventional cell
Cell: a = 5.974 Å, c = 3.515 Å
Co ×3; neighbours 4 As at 2.26–2.33 Å, 8 Co at 2.65–2.74 Å
Co ×3; neighbours 5 As at 2.40–2.53 Å, 10 Co at 2.69–3.15 Å
As ×2; neighbours 9 Co at 2.26–2.53 Å
As ×1; neighbours 9 Co at 2.33–2.40 Å
Volume 36.2 Å³ per formula unit, formation energy -13 kcal/mol

### K3MoI6
Space group Fm-3m (No. 225), 40 atoms in the conventional cell
Cell: a = 11.986 Å
K ×8; neighbours 12 I at 4.24 Å
K ×4; neighbours 6 I at 3.22 Å
Mo ×4; neighbours 6 I at 2.77 Å
I ×24; neighbours 1 Mo at 2.77 Å, 5 K at 3.22–4.24 Å
Volume 430.5 Å³ per formula unit, formation energy -231 kcal/mol